# Relaxed crystal structures (computed, ±0.05 eV per atom)

### MgZr2H10S6O28
Space group P1 (No. 1), 47 atoms in the conventional cell
Cell: a = 5.042 Å, b = 8.463 Å, c = 12.622 Å, α = 92.65 °, β = 90.40 °, γ = 96.65 °
Mg ×1 at 0.1183 0.7202 0.2007
Zr ×1 at 0.7861 0.8957 0.8181
Zr ×1 at 0.2189 0.1369 0.1688
H ×1 at 0.4000 0.6528 0.5629
H ×1 at 0.6254 0.3303 0.4687
H ×1 at 0.2659 0.8232 0.5390
H ×1 at 0.7305 0.1585 0.4778
H ×1 at 0.3853 0.7168 0.4443
H ×1 at 0.6235 0.2509 0.5838
H ×1 at 0.1347 0.3696 0.8253
H ×1 at 0.6489 0.5537 0.1700
H ×1 at 0.3917 0.4353 0.8819
H ×1 at 0.7947 0.5609 0.0657
S ×1 at 0.7594 0.5986 0.7084
S ×1 at 0.2578 0.4085 0.3086
S ×1 at 0.3051 0.0572 0.6768
S ×1 at 0.6658 0.9431 0.3062
S ×1 at 0.2902 0.8033 0.9997
S ×1 at 0.7255 0.2285 0.9950
O ×1 at 0.9226 0.7578 0.6894
O ×1 at 0.0838 0.2526 0.3124
O ×1 at 0.5656 0.5586 0.6228
O ×1 at 0.4423 0.4370 0.3962
O ×1 at 0.9228 0.4761 0.7249
O ×1 at 0.0969 0.5391 0.2983
O ×1 at 0.6217 0.6518 0.8089
O ×1 at 0.3988 0.3806 0.2049
O ×1 at 0.2414 0.9927 0.5700
O ×1 at 0.7140 0.9739 0.4177
O ×1 at 0.0610 0.0581 0.7415
O ×1 at 0.9265 0.9335 0.2492
O ×1 at 0.4506 0.2138 0.6777
O ×1 at 0.4877 0.7948 0.2841
O ×1 at 0.4706 0.9453 0.7308
O ×1 at 0.5418 0.0759 0.2596
O ×1 at 0.1021 0.8336 0.9161
O ×1 at 0.9196 0.1918 0.0807
O ×1 at 0.7704 0.1285 0.9017
O ×1 at 0.2256 0.9026 0.0976
O ×1 at 0.2535 0.6440 0.0366
O ×1 at 0.7543 0.3938 0.9781
O ×1 at 0.5609 0.8550 0.9669
O ×1 at 0.4623 0.1722 0.0406
O ×1 at 0.2569 0.3452 0.8795
O ×1 at 0.7786 0.6223 0.1322
O ×1 at 0.2901 0.7108 0.5108
O ×1 at 0.7251 0.2645 0.5140
Volume 534.4 Å³ per formula unit, formation energy -81.72 eV per formula unit

### Mg2H18Se2O17
Space group P2_1/c (No. 14), 156 atoms in the conventional cell
Cell: a = 10.343 Å, b = 19.867 Å, c = 7.206 Å, β = 102.54 °
Mg ×4 at 0.4768 0.6525 0.2691
Mg ×4 at 0.9865 0.6207 0.2437
H ×4 at 0.5677 0.6051 0.9710
H ×4 at 0.0920 0.6900 0.5532
H ×4 at 0.8812 0.6949 0.9291
H ×4 at 0.8676 0.7349 0.1098
H ×4 at 0.1469 0.4454 0.0583
H ×4 at 0.1033 0.5059 0.3965
H ×4 at 0.5171 0.5833 0.6603
H ×4 at 0.4028 0.5635 0.7628
H ×4 at 0.1277 0.5591 0.5607
H ×4 at 0.3633 0.7355 0.4774
H ×4 at 0.2683 0.6771 0.4241
H ×4 at 0.0889 0.7377 0.3777
H ×4 at 0.4321 0.5169 0.2628
H ×4 at 0.6387 0.7629 0.2450
H ×4 at 0.6894 0.6256 0.1343
H ×4 at 0.5554 0.7814 0.3895
H ×4 at 0.2952 0.5549 0.2416
H ×4 at 0.1686 0.4896 0.8857
Se ×4 at 0.1987 0.6326 0.9252
Se ×4 at 0.7709 0.6293 0.5664
O ×4 at 0.0954 0.6834 0.7901
O ×4 at 0.6133 0.6122 0.4923
O ×4 at 0.2326 0.5690 0.7984
O ×4 at 0.3349 0.6740 0.0186
O ×4 at 0.7840 0.6988 0.6928
O ×4 at 0.1425 0.4453 0.9216
O ×4 at 0.8433 0.5675 0.6975
O ×4 at 0.1361 0.6017 0.0967
O ×4 at 0.5977 0.6361 0.0781
O ×4 at 0.0983 0.6905 0.4194
O ×4 at 0.8323 0.6409 0.3793
O ×4 at 0.9161 0.6982 0.0657
O ×4 at 0.0805 0.5513 0.4304
O ×4 at 0.3621 0.6882 0.4436
O ×4 at 0.3902 0.5601 0.2790
O ×4 at 0.4980 0.5605 0.7711
O ×4 at 0.5634 0.7478 0.2957
Volume 361.4 Å³ per formula unit, formation energy -51.42 eV per formula unit